# Relaxed crystal structures (calculated, ±5 kJ/mol per atom)

### Er2Fe12P7
Space group P-6 (No. 174), 21 atoms in the conventional cell
Cell: a = 8.969 Å, c = 3.622 Å
Er ×1 at 0.3333 0.6667 0.0000; neighbours 6 P at 2.83 Å, 12 Fe at 2.97–3.15 Å, 2 Er at 3.62 Å
Er ×1 at 0.6667 0.3333 0.5000; neighbours 6 P at 2.80 Å, 12 Fe at 2.96–3.50 Å, 2 Er at 3.62 Å
Fe ×3 at 0.4266 0.3711 0.0000; neighbours 4 P at 2.23–2.30 Å, 5 Fe at 2.45–2.77 Å, 3 Er at 2.96–3.15 Å
Fe ×3 at 0.1558 0.8816 0.0000; neighbours 4 P at 2.14–2.28 Å, 7 Fe at 2.45–2.68 Å, 1 Er at 3.05 Å
Fe ×3 at 0.3858 0.9520 0.5000; neighbours 4 P at 2.25–2.29 Å, 5 Fe at 2.57–2.62 Å, 3 Er at 2.97–3.07 Å
Fe ×3 at 0.2169 0.1203 0.5000; neighbours 5 P at 2.30–2.54 Å, 9 Fe at 2.62–2.92 Å, 1 Er at 3.50 Å
P ×3 at 0.4123 0.1151 0.0000; neighbours 7 Fe at 2.20–2.54 Å, 2 Er at 2.80 Å
P ×3 at 0.1168 0.7122 0.5000; neighbours 7 Fe at 2.25–2.30 Å, 2 Er at 2.83 Å
P ×1 at 0.0000 0.0000 0.0000; neighbours 9 Fe at 2.14–2.48 Å
Volume 252.3 Å³ per formula unit, formation energy -1364 kJ/mol
Same arrangement of atoms: Zr2Co12P7, Sc2Ru12P7, Ca2Co12P7, Ti2Co12P7

### LiCoSiO4
Space group P2_1/c (No. 14), 28 atoms in the conventional cell
Cell: a = 4.978 Å, b = 10.161 Å, c = 8.190 Å, β = 127.14 °
Li ×4 at 0.6931 0.1515 0.0093; neighbours 4 O at 1.96–2.01 Å
Co ×4 at 0.1923 0.1677 0.5113; neighbours 4 O at 1.85 Å
Si ×4 at 0.4491 0.4093 0.7654; neighbours 4 O at 1.62 Å
O ×4 at 0.8640 0.6160 0.2243; neighbours 1 Si at 1.63 Å, 1 Co at 1.85 Å, 1 Li at 1.99 Å
O ×4 at 0.2215 0.8357 0.5375; neighbours 1 Si at 1.63 Å, 1 Co at 1.85 Å, 1 Li at 2.01 Å
O ×4 at 0.6464 0.8393 0.9425; neighbours 1 Si at 1.63 Å, 1 Co at 1.86 Å, 1 Li at 1.96 Å
O ×4 at 0.4829 0.0646 0.7406; neighbours 1 Si at 1.62 Å, 1 Co at 1.85 Å, 1 Li at 1.98 Å
Volume 82.6 Å³ per formula unit, formation energy -1511 kJ/mol


### Ba3SrAg4
Space group Pm (No. 6), 8 atoms in the conventional cell
Cell: a = 6.549 Å, b = 4.877 Å, c = 8.560 Å, β = 90.63 °
Ba ×1 at 0.3669 0.0000 0.8172; neighbours 7 Ag at 3.42–3.64 Å, 8 Ba at 4.24–4.88 Å, 2 Sr at 4.51–4.58 Å
Ba ×1 at 0.8682 0.5000 0.6785; neighbours 7 Ag at 3.47–3.57 Å, 8 Ba at 4.24–4.88 Å, 2 Sr at 4.31 Å
Ba ×1 at 0.6335 0.5000 0.1822; neighbours 7 Ag at 3.42–3.55 Å, 4 Sr at 4.24–4.26 Å, 6 Ba at 4.32–4.88 Å
Sr ×1 at 0.1335 0.0000 0.3191; neighbours 7 Ag at 3.37–3.62 Å, 8 Ba at 4.24–4.58 Å
Ag ×1 at 0.6150 0.0000 0.4618; neighbours 2 Ag at 2.96 Å, 2 Sr at 3.37–3.62 Å, 5 Ba at 3.42–3.47 Å
Ag ×1 at 0.8878 0.0000 0.9718; neighbours 2 Ag at 2.94 Å, 1 Sr at 3.37 Å, 6 Ba at 3.42–3.64 Å
Ag ×1 at 0.3738 0.5000 0.5267; neighbours 2 Ag at 2.96 Å, 2 Sr at 3.39 Å, 5 Ba at 3.42–3.57 Å
Ag ×1 at 0.1213 0.5000 0.0425; neighbours 2 Ag at 2.94 Å, 2 Sr at 3.40 Å, 5 Ba at 3.42–3.55 Å
Volume 273.4 Å³ per formula unit, formation energy -181 kJ/mol

### Cr21Fe2C6
Space group Fm-3m (No. 225), 116 atoms in the conventional cell
Cell: a = 10.591 Å
Cr ×48 at 0.5000 0.6700 0.6700; neighbours 2 C at 2.13 Å, 10 Cr at 2.40–2.63 Å, 2 Fe at 2.91 Å
Cr ×32 at 0.8822 0.8822 0.8822; neighbours 3 C at 2.09 Å, 1 Fe at 2.43 Å, 9 Cr at 2.50–2.63 Å
Cr ×4 at 0.0000 0.0000 0.5000; neighbours 12 Cr at 2.55 Å
Fe ×8 at 0.7500 0.7500 0.7500; neighbours 16 Cr at 2.43–2.91 Å
C ×24 at 0.7772 0.0000 0.0000; neighbours 8 Cr at 2.09–2.13 Å
Volume 297.0 Å³ per formula unit, formation energy -50 kJ/mol
Same arrangement of atoms: Ca2Ni21B6, V2Ni21B6, Co21B6Sb2, Ti2Ni21B6

### CaCo4S8
Space group R3m (No. 160), 39 atoms in the conventional cell
Cell: a = 6.581 Å, c = 19.295 Å
Ca ×3 at 0.3333 0.6667 0.1649; neighbours 6 S at 2.78 Å
Co ×9 at 0.5059 0.4941 0.0008; neighbours 6 S at 2.26–2.27 Å
Co ×3 at 0.6667 0.3333 0.3313; neighbours 6 S at 2.23 Å
S ×9 at 0.1641 0.8359 0.0612; neighbours 3 Co at 2.23–2.27 Å, 1 Ca at 2.78 Å
S ×9 at 0.5013 0.0026 0.2692; neighbours 3 Co at 2.23–2.26 Å, 1 Ca at 2.78 Å
S ×3 at 0.6667 0.3333 0.0697; neighbours 3 Co at 2.26 Å
S ×3 at 0.0000 0.0000 0.2752; neighbours 3 Co at 2.27 Å
Volume 241.2 Å³ per formula unit, formation energy -805 kJ/mol
Same arrangement of atoms: CaCr4S8

### LiMn3O6
Space group Cm (No. 8), 80 atoms in the conventional cell
Cell: a = 25.569 Å, b = 5.679 Å, c = 5.716 Å, β = 102.32 °
Li ×2 at 0.3732 0.0000 0.6415; neighbours 4 O at 1.90–1.93 Å
Li ×2 at 0.2921 0.0000 0.0540; neighbours 4 O at 1.92–1.96 Å
Li ×2 at 0.1299 0.5000 0.3937; neighbours 4 O at 1.90–1.92 Å
Li ×2 at 0.4653 0.5000 0.7397; neighbours 4 O at 1.94–2.09 Å
Mn ×2 at 0.0032 0.5000 0.0257; neighbours 6 O at 1.93–2.19 Å
Mn ×2 at 0.0024 0.5000 0.5205; neighbours 6 O at 1.92–2.18 Å
Mn ×4 at 0.4169 0.7533 0.1861; neighbours 6 O at 1.87–1.96 Å, 1 Mn at 2.80 Å
Mn ×2 at 0.3338 0.5000 0.3501; neighbours 6 O at 1.90–1.93 Å
Mn ×2 at 0.3331 0.5000 0.8517; neighbours 6 O at 1.93–2.09 Å
Mn ×4 at 0.2505 0.2543 0.5107; neighbours 6 O at 1.85–1.94 Å, 1 Mn at 2.79 Å
Mn ×2 at 0.1690 0.0000 0.6827; neighbours 6 O at 1.88–1.94 Å, 1 Mn at 2.82 Å
Mn ×2 at 0.1695 0.0000 0.1765; neighbours 6 O at 1.89–1.94 Å, 1 Mn at 2.82 Å
Mn ×4 at 0.0891 0.7465 0.8538; neighbours 6 O at 1.88–1.93 Å, 1 Mn at 2.80 Å
O ×4 at 0.0123 0.2721 0.7819; neighbours 3 Mn at 1.92–1.95 Å, 1 Li at 1.94 Å
O ×2 at 0.4156 0.0000 0.9645; neighbours 3 Mn at 1.88–2.19 Å, 1 Li at 1.93 Å
O ×2 at 0.4153 0.0000 0.4059; neighbours 3 Mn at 1.89–2.18 Å, 1 Li at 1.90 Å
O ×2 at 0.4166 0.5000 0.9663; neighbours 3 Mn at 1.91–2.09 Å, 1 Li at 1.98 Å
O ×2 at 0.4110 0.5000 0.4097; neighbours 3 Mn at 1.93–1.95 Å, 1 Li at 2.09 Å
O ×4 at 0.3273 0.2730 0.5907; neighbours 3 Mn at 1.92–1.95 Å, 1 Li at 1.93 Å
O ×4 at 0.3387 0.2757 0.1098; neighbours 3 Mn at 1.90–1.96 Å, 1 Li at 1.95 Å
O ×2 at 0.2572 0.5000 0.2937; neighbours 3 Mn at 1.90–1.92 Å
O ×2 at 0.2501 0.5000 0.7239; neighbours 3 Mn at 1.85–2.09 Å
O ×2 at 0.2468 0.0000 0.2815; neighbours 1 Li at 1.92 Å, 3 Mn at 1.94 Å
O ×2 at 0.2465 0.0000 0.7305; neighbours 3 Mn at 1.93 Å, 1 Li at 1.96 Å
O ×4 at 0.1658 0.7790 0.9259; neighbours 3 Mn at 1.89–1.93 Å
O ×4 at 0.1742 0.2236 0.4328; neighbours 3 Mn at 1.91–1.94 Å, 1 Li at 1.92 Å
O ×2 at 0.0939 0.0000 0.6354; neighbours 3 Mn at 1.88–1.93 Å
O ×2 at 0.0942 0.0000 0.0809; neighbours 3 Mn at 1.89–1.92 Å
O ×2 at 0.0892 0.5000 0.0731; neighbours 3 Mn at 1.88–2.16 Å, 1 Li at 1.90 Å
O ×2 at 0.0888 0.5000 0.6342; neighbours 3 Mn at 1.88–2.16 Å, 1 Li at 1.90 Å
O ×4 at 0.4917 0.2244 0.2628; neighbours 3 Mn at 1.87–1.93 Å
Volume 101.4 Å³ per formula unit, formation energy -1925 kJ/mol

### Ba3SrMgNb2O9
Space group P3m1 (No. 156), 16 atoms in the conventional cell
Cell: a = 5.822 Å, c = 9.680 Å
Ba ×1 at 0.0000 0.0000 0.0143; neighbours 12 O at 2.85–3.01 Å
Ba ×1 at 0.3333 0.6667 0.7731; neighbours 9 O at 2.75–2.91 Å
Ba ×1 at 0.6667 0.3333 0.2287; neighbours 9 O at 2.80–2.92 Å
Sr ×1 at 0.0000 0.0000 0.5864; neighbours 3 O at 2.41 Å
Mg ×1 at 0.3333 0.6667 0.3898; neighbours 3 O at 2.11 Å
Nb ×1 at 0.3333 0.6667 0.1202; neighbours 6 O at 1.93–2.07 Å
Nb ×1 at 0.6667 0.3333 0.8542; neighbours 6 O at 1.88–2.17 Å
O ×3 at 0.6387 0.8193 0.2403; neighbours 1 Nb at 1.93 Å, 1 Mg at 2.11 Å, 3 Ba at 2.85–2.92 Å
O ×3 at 0.3418 0.1709 0.7599; neighbours 1 Nb at 1.88 Å, 1 Sr at 2.41 Å, 3 Ba at 2.91–3.01 Å
O ×3 at 0.5011 0.4989 0.9970; neighbours 2 Nb at 2.07–2.17 Å, 4 Ba at 2.75–2.92 Å
Volume 284.1 Å³ per formula unit, formation energy -4445 kJ/mol

### Co3BiO8
Space group P4_132 (No. 213), 48 atoms in the conventional cell
Cell: a = 8.221 Å
Co ×12 at 0.1466 0.8750 0.6034; neighbours 6 O at 1.85–1.89 Å
Bi ×4 at 0.1250 0.6250 0.8750; neighbours 6 O at 2.17 Å
O ×24 at 0.1678 0.6464 0.6152; neighbours 2 Co at 1.88 Å, 1 Bi at 2.17 Å
O ×8 at 0.1305 0.1305 0.1305; neighbours 3 Co at 1.85 Å
Volume 138.9 Å³ per formula unit, formation energy -1032 kJ/mol